## Bond lengths by coordination number (computed)

| bond | neighbours | average length, median (Å) | average length, middle 80% (Å) | crystals | example |
| --- | --- | --- | --- | --- | --- |
| P–Cl | 6 | 2.14 | 2.13–2.14 | 7 | PCl5 |
| As–Cl | 6 | 2.47 | 2.45–2.49 | 30 | K2AgAsCl6 |
| Sb–Cl | 6 | 2.40 | 2.37–2.62 | 90 | SbCl6O3 |
| Bi–Cl | 6 | 2.69 | 2.67–2.73 | 45 | Rb2AgBiCl6 |

---

As(III)–Cl: neighbours 6; average length, median 2.46 Å; average length, middle 80% 2.45–2.48 Å; crystals 17; example CsRb2AsCl6. Sb(III)–Cl: neighbours 6; average length, median 2.61 Å; average length, middle 80% 2.60–2.63 Å; crystals 22; example K3SbCl6. Bi(III)–Cl: neighbours 6; average length, median 2.67 Å; average length, middle 80% 2.66–2.70 Å; crystals 19; example K2LiBiCl6.

---

bond   neighbours  average length, median (Å)  average length, middle 80% (Å)  crystals  example
As–Br  6           2.61                        2.60–2.64                       28        Cs3AsBr6
Sb–Br  6           2.76                        2.61–2.78                       41        Rb2NaSbBr6
Bi–Br  6           2.82                        2.81–2.88                       39        Ag3BiBr6

---

| bond | neighbours | average length, median (Å) | average length, middle 80% (Å) | crystals | example |
| --- | --- | --- | --- | --- | --- |
| P–O | 4 | 1.54 | 1.53–1.55 | 11324 | Li2MnP2O7 |
| As–O | 4 | 1.69 | 1.68–1.71 | 1068 | AlH4AsO6 |
| Sb–O | 4 | 2.10 | 2.04–2.16 | 280 | Sb8O11F2 |
| Bi–O | 4 | 2.20 | 2.15–2.30 | 189 | KBiO2 |